# Relaxed crystal structures (computed, ±0.03 eV/atom)

Pb6B3ClO10
Space group Pbcm (No. 57), 80 atoms in the conventional cell
Cell: a = 6.995 Å, b = 17.138 Å, c = 10.876 Å
B ×8; neighbours 3 O at 1.36–1.39 Å
B ×4; neighbours 3 O at 1.36–1.43 Å
Pb ×8; neighbours 4 O at 2.26–2.80 Å, 1 Cl at 3.00 Å
Pb ×8; neighbours 4 O at 2.25–2.68 Å, 1 Cl at 3.09 Å
Pb ×4; neighbours 4 O at 2.26–3.08 Å
Pb ×4; neighbours 7 O at 2.33–2.99 Å
Cl ×4; neighbours 4 Pb at 3.00–3.09 Å
O ×8; neighbours 1 B at 1.39 Å, 2 Pb at 2.33 Å
O ×4; neighbours 4 Pb at 2.26–2.34 Å
O ×8; neighbours 1 B at 1.39 Å, 3 Pb at 2.30–2.87 Å
O ×8; neighbours 1 B at 1.36 Å, 2 Pb at 2.27–2.68 Å
O ×8; neighbours 1 B at 1.36 Å, 3 Pb at 2.26–2.99 Å
O ×4; neighbours 1 B at 1.43 Å, 3 Pb at 2.25–3.08 Å
Volume 325.9 Å³ per formula unit, formation energy -1.775 eV/atom

---

Li4Co2Fe3Ti3O16
Space group P1 (No. 1), 28 atoms in the conventional cell
Cell: a = 5.797 Å, b = 5.820 Å, c = 9.256 Å, α = 90.72 °, β = 90.52 °, γ = 119.79 °
Li ×1; neighbours 4 O at 1.92–1.97 Å
Li ×1; neighbours 4 O at 1.73–2.03 Å
Li ×1; neighbours 4 O at 1.73–1.98 Å
Li ×1; neighbours 4 O at 1.92–1.98 Å
Ti ×1; neighbours 6 O at 1.90–2.07 Å, 1 Ti at 2.87 Å
Ti ×1; neighbours 6 O at 1.89–2.10 Å, 1 Ti at 2.87 Å
Ti ×1; neighbours 6 O at 1.88–2.04 Å
Fe ×1; neighbours 6 O at 1.96–2.08 Å
Fe ×1; neighbours 6 O at 1.87–2.21 Å
Fe ×1; neighbours 6 O at 1.96–2.09 Å
Co ×1; neighbours 6 O at 1.92–1.98 Å
Co ×1; neighbours 6 O at 1.90–2.05 Å
O ×1; neighbours 1 Ti at 1.88 Å, 1 Li at 1.98 Å, 1 Co at 1.98 Å, 1 Fe at 2.21 Å
O ×1; neighbours 2 Ti at 1.90–2.10 Å, 1 Co at 1.94 Å, 1 Li at 1.98 Å
O ×1; neighbours 1 Li at 1.92 Å, 2 Ti at 1.93 Å, 1 Fe at 1.99 Å
O ×1; neighbours 1 Li at 1.73 Å, 2 Ti at 1.92 Å, 1 Fe at 1.96 Å
O ×1; neighbours 1 Li at 1.73 Å, 2 Fe at 1.87–1.96 Å, 1 Ti at 1.94 Å
O ×1; neighbours 1 Li at 1.96 Å, 1 Fe at 1.97 Å, 1 Co at 1.98 Å, 1 Ti at 2.00 Å
O ×1; neighbours 1 Co at 1.93 Å, 1 Li at 1.95 Å, 1 Fe at 1.98 Å, 1 Ti at 2.01 Å
O ×1; neighbours 1 Ti at 1.92 Å, 1 Co at 1.92 Å, 1 Li at 1.94 Å, 1 Fe at 2.08 Å
O ×1; neighbours 2 Ti at 1.89–2.07 Å, 1 Li at 2.03 Å, 1 Co at 2.05 Å
O ×1; neighbours 2 Fe at 1.89–2.09 Å, 1 Li at 1.93 Å, 1 Co at 1.95 Å
O ×1; neighbours 1 Co at 1.90 Å, 1 Li at 1.95 Å, 1 Fe at 2.01 Å, 1 Ti at 2.04 Å
O ×1; neighbours 1 Co at 1.91 Å, 1 Ti at 1.93 Å, 1 Li at 1.95 Å, 1 Fe at 2.08 Å
O ×1; neighbours 2 Fe at 1.87–1.97 Å, 1 Li at 1.92 Å, 1 Ti at 1.97 Å
O ×1; neighbours 1 Ti at 1.91 Å, 1 Li at 1.93 Å, 1 Co at 1.98 Å, 1 Fe at 2.08 Å
O ×1; neighbours 1 Co at 1.90 Å, 2 Fe at 1.95–2.01 Å, 1 Li at 1.97 Å
O ×1; neighbours 1 Li at 1.94 Å, 1 Fe at 1.98 Å, 1 Co at 1.99 Å, 1 Ti at 1.99 Å
Volume 271.0 Å³ per formula unit, formation energy -2.181 eV/atom